## Crystal structure (computed, machine-learned potential, ±0.03 eV per atom)

K2TeO5
Space group P-1 (No. 2), 16 atoms in the conventional cell
Cell: a = 6.212 Å, b = 6.435 Å, c = 7.266 Å, α = 114.63 °, β = 97.33 °, γ = 90.36 °
K ×2 at 0.7332 0.5906 0.6370
K ×2 at 0.2971 0.7811 0.0224
Te ×2 at 0.1813 0.1281 0.6794
O ×2 at 0.8812 0.9891 0.6214
O ×2 at 0.2132 0.1644 0.9537
O ×2 at 0.4256 0.3181 0.6955
O ×2 at 0.0773 0.4173 0.7286
O ×2 at 0.3358 0.8764 0.6790
Volume 130.6 Å³ per formula unit, formation energy -9.27 eV per formula unit


## Crystal structures (±4 kJ/mol per atom)

K2Te3O12
Space group Fddd (No. 70), 136 atoms in the conventional cell, origin choice 2
Cell: a = 6.350 Å, b = 13.559 Å, c = 22.818 Å
K ×16 at 0.3750 0.3750 0.5607
Te ×8 at 0.6250 0.6250 0.6250
Te ×16 at 0.8750 0.3750 0.4399
O ×16 at 0.6250 0.4923 0.6250
O ×32 at 0.8913 0.4830 0.4975
O ×16 at 0.1250 0.5315 0.6250
O ×32 at 0.6682 0.8614 0.4439
Volume 245.6 Å³ per formula unit, formation energy -1645 kJ/mol

---

K4U5Te2O21
Space group P-1 (No. 2), 32 atoms in the conventional cell
Cell: a = 6.896 Å, b = 7.096 Å, c = 11.299 Å, α = 99.64 °, β = 94.02 °, γ = 100.24 °
K ×2 at 0.5611 0.2949 0.0846
K ×2 at 0.3023 0.1619 0.7328
U ×2 at 0.7781 0.8774 0.6831
U ×2 at 0.1247 0.5688 0.1820
U ×1 at 0.0000 0.0000 0.0000
Te ×2 at 0.6802 0.3194 0.5132
O ×2 at 0.0794 0.8739 0.1638
O ×2 at 0.7500 0.9921 0.0490
O ×2 at 0.4104 0.2283 0.5108
O ×2 at 0.0126 0.8704 0.6201
O ×2 at 0.1192 0.4777 0.7613
O ×2 at 0.3771 0.6174 0.1337
O ×2 at 0.1322 0.2462 0.1520
O ×2 at 0.2318 0.8219 0.3757
O ×2 at 0.7077 0.5299 0.6419
O ×2 at 0.5323 0.8803 0.7336
O ×1 at 0.0000 0.5000 0.0000
Volume 533.5 Å³ per formula unit, formation energy -8562 kJ/mol

---

KVTeO5
Space group P2_1/c (No. 14), 32 atoms in the conventional cell
Cell: a = 6.318 Å, b = 11.510 Å, c = 6.851 Å, β = 105.01 °
K ×4 at 0.6799 0.3108 0.6656
V ×4 at 0.1626 0.1207 0.9043
Te ×4 at 0.7399 0.9462 0.5999
O ×4 at 0.6189 0.0906 0.5093
O ×4 at 0.0394 0.0147 0.7153
O ×4 at 0.3421 0.1980 0.8231
O ×4 at 0.3131 0.4534 0.6377
O ×4 at 0.9798 0.2926 0.4552
Volume 120.3 Å³ per formula unit, formation energy -1521 kJ/mol

---

K2W3TeO12
Space group P2_1/c (No. 14), 72 atoms in the conventional cell
Cell: a = 7.266 Å, b = 11.440 Å, c = 14.658 Å, β = 119.68 °
K ×4 at 0.8326 0.9497 0.0825
K ×4 at 0.8718 0.5621 0.1251
Te ×4 at 0.5592 0.0115 0.8080
W ×4 at 0.6582 0.3114 0.9080
W ×4 at 0.6831 0.2443 0.1629
W ×4 at 0.1630 0.2501 0.1607
O ×4 at 0.8134 0.9249 0.8733
O ×4 at 0.4378 0.9240 0.8745
O ×4 at 0.6609 0.1276 0.9097
O ×4 at 0.3764 0.3137 0.8128
O ×4 at 0.9642 0.2765 0.0264
O ×4 at 0.5902 0.2760 0.0270
O ×4 at 0.6952 0.4569 0.9463
O ×4 at 0.7752 0.3816 0.2210
O ×4 at 0.7495 0.1851 0.3126
O ×4 at 0.9423 0.1818 0.1902
O ×4 at 0.1655 0.3828 0.2215
O ×4 at 0.4006 0.2759 0.1496
Volume 264.6 Å³ per formula unit, formation energy -3674 kJ/mol

---

K2W3TeO12
Space group P1 (No. 1), 72 atoms in the conventional cell
Cell: a = 7.265 Å, b = 11.435 Å, c = 12.735 Å, α = 90.01 °, β = 90.01 °, γ = 90.05 °
K: neighbours 8 O at 2.58–3.52 Å
Te: neighbours 3 O at 1.86–1.89 Å
W: neighbours 6 O at 1.73–2.12 Å
O: neighbours 1 to 2 W at 1.73–2.12 Å, 0 to 2 K at 2.58–3.52 Å, 0 to 1 Te at 1.86–1.89 Å
Volume 264.5 Å³ per formula unit, formation energy -3674 kJ/mol

---

KYTe2O6
Space group Pnma (No. 62), 40 atoms in the conventional cell
Cell: a = 13.468 Å, b = 5.992 Å, c = 8.457 Å
K ×4 at 0.1307 0.2500 0.5061
Y ×4 at 0.4113 0.2500 0.2863
Te ×4 at 0.3034 0.7500 0.5057
Te ×4 at 0.0808 0.7500 0.2212
O ×8 at 0.3009 0.9892 0.3665
O ×4 at 0.1676 0.7500 0.5496
O ×8 at 0.0129 0.9872 0.3106
O ×4 at 0.0173 0.7500 0.0256
Volume 170.6 Å³ per formula unit, formation energy -2046 kJ/mol

---

K2ThO3
Space group C2/c (No. 15), 48 atoms in the conventional cell
Cell: a = 6.372 Å, b = 11.062 Å, c = 12.637 Å, β = 99.92 °
K ×8 at 0.7661 0.4221 0.0003
K ×4 at 0.5000 0.0854 0.2500
K ×4 at 0.7500 0.2500 0.5000
Th ×4 at 0.0000 0.2510 0.2500
Th ×4 at 0.5000 0.4185 0.2500
O ×8 at 0.5830 0.4150 0.6511
O ×8 at 0.8434 0.3941 0.3491
O ×8 at 0.6578 0.2768 0.1514
Volume 109.7 Å³ per formula unit, formation energy -1660 kJ/mol

---

KThTi2O6
Space group P4/mmm (No. 123), 10 atoms in the conventional cell
Cell: a = 3.909 Å, c = 7.753 Å
K ×1 at 0.0000 0.0000 0.0000
Th ×1 at 0.0000 0.0000 0.5000
Ti ×2 at 0.5000 0.5000 0.2455
O ×1 at 0.5000 0.5000 0.5000
O ×4 at 0.5000 0.0000 0.2860
O ×1 at 0.5000 0.5000 0.0000
Volume 118.5 Å³ per formula unit, formation energy -3212 kJ/mol
Same arrangement of atoms: NaThTi2O6, BaLaMn2O6